# Crystal structures (computed, ±0.03 eV per atom)

### BaMnO3
Space group P6_3cm (No. 185), 30 atoms in the conventional cell
Cell: a = 9.824 Å, c = 4.808 Å
Ba ×6 at 0.6664 0.0000 0.2203
Mn ×4 at 0.6667 0.3333 0.4509
Mn ×2 at 0.0000 0.0000 0.0053
O ×12 at 0.8165 0.4833 0.6999
O ×6 at 0.1498 0.1498 0.7570
Volume 67.0 Å³ per formula unit, formation energy -12.77 eV per formula unit

### BaMnO3
Space group P-6m2 (No. 187), 30 atoms in the conventional cell
Cell: a = 5.637 Å, c = 13.939 Å
Ba ×2 at 0.3333 0.6667 0.6666
Ba ×1 at 0.3333 0.6667 0.0000
Ba ×1 at 0.0000 0.0000 0.5000
Ba ×2 at 0.6667 0.3333 0.1638
Mn ×2 at 0.0000 0.0000 0.7362
Mn ×2 at 0.0000 0.0000 0.9129
Mn ×2 at 0.6667 0.3333 0.4094
O ×3 at 0.9585 0.4792 0.5000
O ×6 at 0.1486 0.8514 0.8266
O ×3 at 0.3011 0.1506 0.0000
O ×6 at 0.3340 0.1670 0.6648
Volume 63.9 Å³ per formula unit, formation energy -12.78 eV per formula unit

### Ba2MnO3
Space group C2/c (No. 15), 48 atoms in the conventional cell
Cell: a = 5.825 Å, b = 11.537 Å, c = 12.639 Å, β = 93.78 °
Ba ×8 at 0.7290 0.2059 0.8494
Ba ×8 at 0.2630 0.1056 0.0744
Mn ×8 at 0.7799 0.0030 0.6656
O ×8 at 0.7732 0.4015 0.9662
O ×8 at 0.8186 0.1740 0.6317
O ×4 at 0.0000 0.1058 0.2500
O ×4 at 0.5000 0.0058 0.7500
Volume 105.9 Å³ per formula unit, formation energy -15.76 eV per formula unit

### BaMnO4
Space group Pnma (No. 62), 24 atoms in the conventional cell
Cell: a = 9.046 Å, b = 5.440 Å, c = 7.297 Å
Ba ×4 at 0.6802 0.7500 0.1518
Mn ×4 at 0.5586 0.7500 0.6904
O ×4 at 0.8862 0.7500 0.8765
O ×4 at 0.6865 0.7500 0.5316
O ×8 at 0.5851 0.5047 0.8222
Volume 89.8 Å³ per formula unit, formation energy -12.59 eV per formula unit

### Ba2Mn5O10
Space group P-1 (No. 2), 17 atoms in the conventional cell
Cell: a = 3.224 Å, b = 6.565 Å, c = 9.829 Å, α = 89.73 °, β = 86.21 °, γ = 79.15 °
Ba ×2 at 0.7207 0.4927 0.8103
Mn ×2 at 0.1637 0.6974 0.4969
Mn ×1 at 0.0000 0.0000 0.0000
Mn ×2 at 0.4493 0.9970 0.7368
O ×2 at 0.1290 0.8632 0.3426
O ×2 at 0.3446 0.1744 0.9017
O ×2 at 0.2444 0.4544 0.6020
O ×2 at 0.4069 0.2056 0.4037
O ×2 at 0.1110 0.8245 0.8430
Volume 203.9 Å³ per formula unit, formation energy -37.96 eV per formula unit

### BaMn4O8
Space group I4/m (No. 87), 26 atoms in the conventional cell
Cell: a = 9.574 Å, c = 3.049 Å
Ba ×2 at 0.0000 0.0000 0.5000
Mn ×8 at 0.1511 0.6650 0.5000
O ×8 at 0.9575 0.6681 0.5000
O ×8 at 0.8502 0.1944 0.0000
Volume 139.7 Å³ per formula unit, formation energy -27.87 eV per formula unit

### BaMn3O6
Space group C2/m (No. 12), 40 atoms in the conventional cell
Cell: a = 20.583 Å, b = 3.973 Å, c = 5.626 Å, β = 97.95 °
Ba ×4 at 0.5692 0.5000 0.7845
Mn ×4 at 0.5635 0.0000 0.2819
Mn ×4 at 0.7063 0.0000 0.3521
Mn ×4 at 0.7943 0.5000 0.1485
O ×2 at 0.5000 0.0000 0.5000
O ×2 at 0.5000 0.0000 0.0000
O ×4 at 0.6439 0.0000 0.0742
O ×4 at 0.6429 0.0000 0.5635
O ×4 at 0.5644 0.5000 0.2815
O ×4 at 0.7261 0.5000 0.8620
O ×4 at 0.7717 0.0000 0.6362
Volume 113.9 Å³ per formula unit, formation energy -22.32 eV per formula unit

### BaMn2O8
Space group Fddd (No. 70), 88 atoms in the conventional cell, origin choice 2
Cell: a = 7.977 Å, b = 11.610 Å, c = 15.483 Å
Ba ×8 at 0.3750 0.8750 0.8750
Mn ×16 at 0.6250 0.6250 0.8530
O ×32 at 0.7140 0.8517 0.5414
O ×32 at 0.0981 0.7377 0.8382
Volume 179.2 Å³ per formula unit, formation energy -16.48 eV per formula unit

* * *

BaMnO3
Space group P6_3/mmc (No. 194), 10 atoms in the conventional cell
Cell: a = 5.671 Å, c = 4.800 Å
Ba ×2 at 0.6667 0.3333 0.2500; neighbours 12 O at 2.84–3.00 Å
Mn ×2 at 0.0000 0.0000 0.5000; neighbours 6 O at 1.90 Å, 2 Mn at 2.40 Å
O ×6 at 0.8500 0.7001 0.7500; neighbours 2 Mn at 1.90 Å, 4 Ba at 2.84–3.00 Å
Volume 66.8 Å³ per formula unit, formation energy -12.77 eV per formula unit
Same arrangement of atoms: SrTiS3, BaTaS3

BaMn2O4
Space group P1 (No. 1), 28 atoms in the conventional cell
Cell: a = 7.953 Å, b = 7.961 Å, c = 8.308 Å, α = 63.88 °, β = 78.97 °, γ = 66.14 °
Ba ×1 at 0.8357 0.2055 0.2037; neighbours 8 O at 2.61–3.44 Å
Ba ×1 at 0.9289 0.2148 0.6695; neighbours 7 O at 2.57–2.79 Å
Ba ×1 at 0.3635 0.7537 0.0941; neighbours 7 O at 2.47–3.41 Å
Ba ×1 at 0.8926 0.7383 0.0581; neighbours 8 O at 2.49–3.60 Å
Mn ×1 at 0.2702 0.2270 0.3412; neighbours 4 O at 1.83–1.96 Å
Mn ×1 at 0.4444 0.3632 0.5061; neighbours 5 O at 1.89–2.14 Å
Mn ×1 at 0.5812 0.6796 0.4487; neighbours 5 O at 1.91–2.02 Å
Mn ×1 at 0.5080 0.1475 0.0170; neighbours 4 O at 1.77–1.98 Å, 1 Mn at 2.79 Å
Mn ×1 at 0.7405 0.6174 0.7580; neighbours 5 O at 1.76–2.64 Å
Mn ×1 at 0.1690 0.3999 0.8523; neighbours 4 O at 1.81–1.91 Å, 1 Mn at 2.79 Å
Mn ×1 at 0.2468 0.7930 0.6447; neighbours 5 O at 1.80–2.11 Å
Mn ×1 at 0.0627 0.6698 0.4660; neighbours 5 O at 1.76–2.18 Å
O ×1 at 0.5030 0.7702 0.6389; neighbours 3 Mn at 1.91–1.96 Å
O ×1 at 0.8245 0.6316 0.5148; neighbours 3 Mn at 1.95–1.98 Å, 2 Ba at 2.79–3.49 Å
O ×1 at 0.4718 0.3105 0.2965; neighbours 2 Mn at 1.89–1.92 Å, 2 Ba at 2.72–2.98 Å
O ×1 at 0.3278 0.6733 0.4613; neighbours 4 Mn at 2.01–2.14 Å, 1 Ba at 2.81 Å
O ×1 at 0.2049 0.3556 0.5087; neighbours 3 Mn at 1.93–2.18 Å, 1 Ba at 2.72 Å
O ×1 at 0.0566 0.6731 0.6982; neighbours 4 Mn at 1.89–2.64 Å, 1 Ba at 3.20 Å
O ×1 at 0.2519 0.2682 0.0937; neighbours 3 Mn at 1.91–1.98 Å, 2 Ba at 3.44–3.60 Å
O ×1 at 0.4151 0.3084 0.7727; neighbours 3 Mn at 1.89–2.05 Å
O ×1 at 0.1233 0.0774 0.4392; neighbours 2 Mn at 1.83–2.11 Å, 2 Ba at 2.57–2.86 Å
O ×1 at 0.6623 0.4194 0.4371; neighbours 2 Mn at 1.89–1.95 Å, 3 Ba at 2.62–3.41 Å
O ×1 at 0.5567 0.8938 0.1996; neighbours 2 Mn at 1.85–2.00 Å, 2 Ba at 2.67–2.73 Å
O ×1 at 0.7408 0.1194 0.9605; neighbours 1 Mn at 1.77 Å, 3 Ba at 2.56–2.71 Å
O ×1 at 0.6738 0.6327 0.9672; neighbours 1 Mn at 1.76 Å, 3 Ba at 2.47–2.94 Å
O ×1 at 0.9472 0.3764 0.8774; neighbours 2 Mn at 1.81–1.94 Å, 2 Ba at 2.61 Å
O ×1 at 0.1650 0.8515 0.8377; neighbours 1 Mn at 1.80 Å, 3 Ba at 2.54–2.73 Å
O ×1 at 0.0318 0.8289 0.2371; neighbours 1 Mn at 1.76 Å, 3 Ba at 2.49–2.67 Å
Volume 108.0 Å³ per formula unit, formation energy -15.47 eV per formula unit

BaMn4O8
Space group C2/m (No. 12), 26 atoms in the conventional cell
Cell: a = 13.435 Å, b = 3.047 Å, c = 9.460 Å, β = 133.86 °
Ba ×2 at 0.5000 0.0000 0.0000; neighbours 12 O at 2.79–3.33 Å
Mn ×4 at 0.1637 0.0000 0.8170; neighbours 6 O at 1.86–2.03 Å
Mn ×4 at 0.8510 0.5000 0.5174; neighbours 6 O at 1.85–2.03 Å
O ×4 at 0.6971 0.5000 0.0505; neighbours 3 Mn at 1.93–2.03 Å, 2 Ba at 2.79 Å
O ×4 at 0.1531 0.0000 0.3451; neighbours 3 Mn at 1.93–2.03 Å, 2 Ba at 2.81 Å
O ×4 at 0.1590 0.0000 0.6162; neighbours 3 Mn at 1.86–1.92 Å, 1 Ba at 3.33 Å
O ×4 at 0.0420 0.5000 0.7194; neighbours 3 Mn at 1.85–1.94 Å, 1 Ba at 3.07 Å
Volume 139.6 Å³ per formula unit, formation energy -27.87 eV per formula unit